# Crystal structure (calculated, ±1.2 kcal/mol per atom)

Nd3Ga2Si4
Space group Imm2 (No. 44), 36 atoms in the conventional cell
Cell: a = 4.179 Å, b = 4.193 Å, c = 41.871 Å
Nd ×2; neighbours 8 Si at 3.09–3.18 Å, 4 Ga at 3.20 Å, 8 Nd at 3.98–4.19 Å
Nd ×2; neighbours 8 Si at 3.07–3.17 Å, 4 Ga at 3.20 Å, 8 Nd at 3.97–4.19 Å
Nd ×2; neighbours 6 Si at 3.06–3.16 Å, 6 Ga at 3.20 Å, 8 Nd at 3.95–4.24 Å
Nd ×2; neighbours 6 Si at 3.06–3.16 Å, 6 Ga at 3.20 Å, 8 Nd at 3.98–4.24 Å
Nd ×2; neighbours 10 Si at 3.05–3.19 Å, 2 Ga at 3.15 Å, 8 Nd at 3.97–4.19 Å
Nd ×2; neighbours 10 Si at 3.07–3.19 Å, 2 Ga at 3.15 Å, 8 Nd at 3.95–4.19 Å
Ga ×2; neighbours 3 Si at 2.37–2.40 Å, 6 Nd at 3.15–3.20 Å
Ga ×2; neighbours 3 Si at 2.36–2.40 Å, 6 Nd at 3.15–3.20 Å
Ga ×2; neighbours 1 Si at 2.37 Å, 2 Ga at 2.40 Å, 6 Nd at 3.20–3.22 Å
Ga ×2; neighbours 1 Si at 2.37 Å, 2 Ga at 2.40 Å, 6 Nd at 3.20 Å
Si ×2; neighbours 1 Si at 2.31 Å, 2 Ga at 2.40 Å, 6 Nd at 3.17–3.19 Å
Si ×2; neighbours 1 Si at 2.31 Å, 2 Ga at 2.40 Å, 6 Nd at 3.17–3.19 Å
Si ×2; neighbours 1 Ga at 2.37 Å, 2 Si at 2.37 Å, 6 Nd at 3.06–3.18 Å
Si ×2; neighbours 2 Si at 2.36 Å, 1 Ga at 2.36 Å, 6 Nd at 3.05–3.17 Å
Si ×2; neighbours 2 Si at 2.37 Å, 1 Ga at 2.37 Å, 6 Nd at 3.07–3.16 Å
Si ×2; neighbours 2 Si at 2.37 Å, 1 Ga at 2.37 Å, 6 Nd at 3.09–3.16 Å
Si ×2; neighbours 3 Si at 2.31–2.36 Å, 6 Nd at 3.07–3.17 Å
Si ×2; neighbours 3 Si at 2.31–2.37 Å, 6 Nd at 3.06–3.17 Å
Volume 183.4 Å³ per formula unit, formation energy −157 kcal/mol